# Crystal structures (computed, ±0.05 eV/atom)

### CdHg3
Space group Cmcm (No. 63), 16 atoms in the conventional cell
Cell: a = 5.702 Å, b = 11.154 Å, c = 5.566 Å
Cd ×4 at 0.0000 0.1258 0.7500; neighbours 10 Hg at 2.85–3.13 Å
Hg ×8 at 0.7503 0.1240 0.2500; neighbours 6 Hg at 2.85–3.13 Å, 4 Cd at 3.13 Å
Hg ×4 at 0.0000 0.3739 0.2500; neighbours 2 Cd at 2.85 Å, 8 Hg at 3.13 Å
Volume 88.5 Å³ per formula unit, formation energy −0.020 eV/atom

### HoCdHg2
Space group Fm-3m (No. 225), 16 atoms in the conventional cell
Cell: a = 7.035 Å
Ho ×4 at 0.0000 0.0000 0.0000; neighbours 8 Hg at 3.05 Å, 6 Cd at 3.52 Å
Cd ×4 at 0.5000 0.5000 0.5000; neighbours 8 Hg at 3.05 Å, 6 Ho at 3.52 Å
Hg ×8 at 0.2500 0.7500 0.7500; neighbours 4 Ho at 3.05 Å, 4 Cd at 3.05 Å
Volume 87.0 Å³ per formula unit, formation energy −0.503 eV/atom
Same arrangement of atoms: Li2AgBi, NaEuHg2, Mg2CeDy, YbPrHg2

### CdHg6Sb4I6
Space group C2/c (No. 15), 136 atoms in the conventional cell
Cell: a = 18.644 Å, b = 19.072 Å, c = 13.340 Å, β = 91.11 °
Cd ×8 at 0.7549 0.4773 0.3266; neighbours 4 I at 2.78–2.84 Å
Hg ×8 at 0.1107 0.8567 0.5039; neighbours 2 Sb at 2.68 Å, 4 I at 3.12–3.64 Å
Hg ×8 at 0.1175 0.6298 0.4645; neighbours 2 Sb at 2.69 Å, 4 I at 3.14–3.65 Å
Hg ×8 at 0.2430 0.7560 0.2492; neighbours 2 Sb at 2.70 Å, 3 I at 2.93–3.42 Å
Hg ×4 at 0.0000 0.9583 0.7500; neighbours 2 Sb at 2.68 Å, 4 I at 3.23–3.39 Å
Hg ×8 at 0.1333 0.3824 0.4696; neighbours 2 Sb at 2.71 Å, 3 I at 2.90–3.61 Å
Hg ×8 at 0.8761 0.8687 0.5039; neighbours 2 Sb at 2.67 Å, 4 I at 3.35–3.61 Å
Hg ×4 at 0.0000 0.5001 0.2500; neighbours 2 Sb at 2.68 Å, 4 I at 3.46–3.63 Å
Sb ×8 at 0.1901 0.7501 0.4361; neighbours 3 Hg at 2.68–2.70 Å, 1 Sb at 2.78 Å
Sb ×8 at 0.9976 0.9366 0.5511; neighbours 3 Hg at 2.67 Å, 1 Sb at 2.78 Å
Sb ×8 at 0.0577 0.5026 0.4356; neighbours 3 Hg at 2.68–2.72 Å, 1 Sb at 2.78 Å
Sb ×8 at 0.7450 0.3083 0.0615; neighbours 3 Hg at 2.67–2.71 Å, 1 Sb at 2.77 Å
I ×8 at 0.6250 0.4244 0.2544; neighbours 1 Cd at 2.78 Å, 3 Hg at 3.23–3.61 Å
I ×8 at 0.9731 0.7223 0.4797; neighbours 4 Hg at 2.90–3.64 Å
I ×8 at 0.1633 0.5971 0.2035; neighbours 1 Cd at 2.78 Å, 4 Hg at 3.18–3.65 Å
I ×8 at 0.7259 0.4741 0.5331; neighbours 1 Cd at 2.82 Å, 3 Hg at 3.12–3.58 Å
I ×8 at 0.1325 0.6208 0.6988; neighbours 1 Cd at 2.84 Å, 4 Hg at 3.14–3.61 Å
I ×8 at 0.8713 0.1671 0.2502; neighbours 4 Hg at 2.93–3.39 Å
Volume 592.9 Å³ per formula unit, formation energy −0.286 eV/atom

### CdHgIn2
Space group Amm2 (No. 38), 8 atoms in the conventional cell
Cell: a = 3.247 Å, b = 9.030 Å, c = 6.413 Å
Cd ×2 at 0.5000 0.5000 0.3689; neighbours 2 Hg at 3.13–3.29 Å, 8 In at 3.20–3.22 Å, 2 Cd at 3.25 Å
In ×4 at 0.0000 0.2448 0.1251; neighbours 4 Hg at 3.20–3.22 Å, 4 Cd at 3.20–3.22 Å, 4 In at 3.21–3.25 Å
Hg ×2 at 0.5000 0.5000 0.8811; neighbours 2 Cd at 3.13–3.29 Å, 8 In at 3.20–3.22 Å, 2 Hg at 3.25 Å
Volume 94.0 Å³ per formula unit, formation energy −0.007 eV/atom

### La2CdHg
Space group Fm-3m (No. 225), 16 atoms in the conventional cell
Cell: a = 7.750 Å
La ×8 at 0.2500 0.2500 0.2500; neighbours 4 Hg at 3.36 Å, 4 Cd at 3.36 Å, 6 La at 3.87 Å
Cd ×4 at 0.5000 0.5000 0.5000; neighbours 8 La at 3.36 Å
Hg ×4 at 0.0000 0.0000 0.0000; neighbours 8 La at 3.36 Å
Volume 116.4 Å³ per formula unit, formation energy −0.466 eV/atom
Same arrangement of atoms: MgLa2Hg, LiTb2Ir, Sr2AuP, Lu2OsGa

### LiCd2Hg
Space group F-43m (No. 216), 16 atoms in the conventional cell
Cell: a = 6.736 Å
Li ×4 at 0.0000 0.5000 0.5000; neighbours 10 Cd at 2.92–3.37 Å, 4 Hg at 2.92 Å
Cd ×4 at 0.7500 0.2500 0.7500; neighbours 4 Cd at 2.92 Å, 4 Li at 2.92 Å, 6 Hg at 3.37 Å
Cd ×4 at 0.0000 0.0000 0.5000; neighbours 4 Cd at 2.92 Å, 4 Hg at 2.92 Å, 6 Li at 3.37 Å
Hg ×4 at 0.2500 0.2500 0.7500; neighbours 10 Cd at 2.92–3.37 Å, 4 Li at 2.92 Å
Volume 76.4 Å³ per formula unit, formation energy −0.218 eV/atom
Same arrangement of atoms: CaMg2Y, Sc2MnSi, Ti2CuAl, BaMg2Hf

### Li2CdHg
Space group Fm-3m (No. 225), 16 atoms in the conventional cell
Cell: a = 6.497 Å
Li ×8 at 0.7500 0.7500 0.2500; neighbours 4 Hg at 2.81 Å, 4 Cd at 2.81 Å
Cd ×4 at 0.5000 0.5000 0.5000; neighbours 8 Li at 2.81 Å, 6 Hg at 3.25 Å
Hg ×4 at 0.5000 0.0000 0.5000; neighbours 8 Li at 2.81 Å, 6 Cd at 3.25 Å
Volume 68.6 Å³ per formula unit, formation energy −0.324 eV/atom
Same arrangement of atoms: AgAuZn2, LaSmZn2, PmSmTl2, LaErTl2

### LiCdHg2
Space group I-4m2 (No. 119), 8 atoms in the conventional cell
Cell: a = 4.320 Å, c = 8.331 Å
Li ×2 at 0.0000 0.5000 0.7500; neighbours 4 Cd at 3.00 Å, 8 Hg at 3.00–3.05 Å
Cd ×2 at 0.0000 0.0000 0.0000; neighbours 8 Hg at 3.00–3.05 Å, 4 Li at 3.00 Å
Hg ×2 at 0.5000 0.0000 0.7500; neighbours 4 Cd at 3.00 Å, 4 Hg at 3.00 Å, 4 Li at 3.05 Å
Hg ×2 at 0.5000 0.5000 0.0000; neighbours 4 Li at 3.00 Å, 4 Hg at 3.00 Å, 4 Cd at 3.05 Å
Volume 77.7 Å³ per formula unit, formation energy −0.230 eV/atom
Same arrangement of atoms: AgAu2Zn, Ni2CuIn, Pd2AgAu, Pd2CuTl